# Crystal structures (calculated, from a machine-learned potential, ±5 kJ/mol per atom)

### DyNi4Al
Space group Cmmm (No. 65), 12 atoms in the conventional cell
Cell: a = 4.980 Å, b = 8.383 Å, c = 4.012 Å
Dy ×2 at 0.0000 0.0000 0.0000
Al ×2 at 0.5000 0.0000 0.5000
Ni ×4 at 0.0000 0.3313 0.0000
Ni ×4 at 0.7500 0.2500 0.5000
Volume 83.7 Å³ per formula unit, formation energy -297 kJ/mol

### MoH2O4
Space group P1 (No. 1), 14 atoms in the conventional cell
Cell: a = 3.762 Å, b = 6.314 Å, c = 7.241 Å, α = 67.47 °, β = 88.43 °, γ = 73.66 °
Mo ×1 at 0.7004 0.0620 0.7914
Mo ×1 at 0.2143 0.9123 0.2146
H ×1 at 0.2644 0.3389 0.0817
H ×1 at 0.7017 0.4709 0.8948
H ×1 at 0.3810 0.5551 0.7321
H ×1 at 0.5376 0.4853 0.2892
O ×1 at 0.6308 0.2384 0.5426
O ×1 at 0.2495 0.7854 0.4665
O ×1 at 0.7353 0.9529 0.1309
O ×1 at 0.1901 0.0741 0.8663
O ×1 at 0.8325 0.7796 0.7978
O ×1 at 0.1409 0.2336 0.1785
O ×1 at 0.5217 0.4157 0.8466
O ×1 at 0.4285 0.6294 0.1692
Volume 75.9 Å³ per formula unit, formation energy -1035 kJ/mol

### Li4MoP2O9
Space group P1 (No. 1), 32 atoms in the conventional cell
Cell: a = 6.594 Å, b = 7.066 Å, c = 7.936 Å, α = 89.30 °, β = 65.66 °, γ = 89.94 °
Li ×1 at 0.8867 0.2391 0.1984
Li ×1 at 0.3998 0.6845 0.2513
Li ×1 at 0.0306 0.4777 0.4375
Li ×1 at 0.4515 0.5498 0.5685
Li ×1 at 0.6415 0.3127 0.7361
Li ×1 at 0.0559 0.7515 0.8204
Li ×1 at 0.7581 0.0043 0.9998
Li ×1 at 0.2247 0.9930 0.0022
Mo ×1 at 0.0269 0.9990 0.4978
Mo ×1 at 0.4767 0.0007 0.5016
P ×1 at 0.4078 0.2423 0.1839
P ×1 at 0.8763 0.7008 0.2503
P ×1 at 0.1248 0.3023 0.7546
P ×1 at 0.5957 0.7688 0.8093
O ×1 at 0.4974 0.7753 0.0167
O ×1 at 0.9574 0.8164 0.0715
O ×1 at 0.8946 0.4887 0.2410
O ×1 at 0.5672 0.1244 0.2487
O ×1 at 0.1903 0.1178 0.2428
O ×1 at 0.3473 0.4267 0.2851
O ×1 at 0.6266 0.7495 0.3666
O ×1 at 0.0121 0.7564 0.3626
O ×1 at 0.7644 0.0959 0.4776
O ×1 at 0.2469 0.8297 0.5133
O ×1 at 0.9946 0.2570 0.6323
O ×1 at 0.3753 0.2501 0.6378
O ×1 at 0.6352 0.5819 0.7115
O ×1 at 0.8220 0.8821 0.7495
O ×1 at 0.4321 0.8894 0.7527
O ×1 at 0.1305 0.5125 0.7718
O ×1 at 0.0305 0.1809 0.9293
O ×1 at 0.5185 0.2388 0.9775
Volume 168.4 Å³ per formula unit, formation energy -3808 kJ/mol

### RuC4O4F6
Space group P-1 (No. 2), 30 atoms in the conventional cell
Cell: a = 5.250 Å, b = 8.443 Å, c = 8.742 Å, α = 86.44 °, β = 86.27 °, γ = 81.35 °
Ru ×2 at 0.6748 0.5600 0.4654
C ×2 at 0.5402 0.3679 0.2356
C ×2 at 0.7961 0.2502 0.6239
C ×2 at 0.9713 0.1083 0.7000
C ×2 at 0.5582 0.2880 0.0809
O ×2 at 0.7083 0.4534 0.2579
O ×2 at 0.9091 0.3636 0.5637
O ×2 at 0.4397 0.7536 0.3713
O ×2 at 0.6419 0.6637 0.6730
F ×2 at 0.6927 0.3653 0.9740
F ×2 at 0.3261 0.2851 0.0321
F ×2 at 0.0808 0.1606 0.8158
F ×2 at 0.1585 0.0489 0.5996
F ×2 at 0.6774 0.1377 0.0974
F ×2 at 0.8391 0.9931 0.7510
Volume 190.8 Å³ per formula unit, formation energy -2036 kJ/mol

### Sr2CrReO6
Space group Fm-3m (No. 225), 40 atoms in the conventional cell
Cell: a = 7.784 Å
Sr ×8 at 0.7500 0.2500 0.7500
Cr ×4 at 0.5000 0.5000 0.5000
Re ×4 at 0.5000 0.5000 0.0000
O ×24 at 0.2496 0.5000 0.5000
Volume 117.9 Å³ per formula unit, formation energy -2479 kJ/mol

### Fe5O8F2
Space group Pc (No. 7), 30 atoms in the conventional cell
Cell: a = 7.410 Å, b = 4.534 Å, c = 9.895 Å, β = 114.79 °
Fe ×2 at 0.4038 0.2880 0.0941
Fe ×2 at 0.8056 0.2256 0.7126
Fe ×2 at 0.1812 0.2796 0.2896
Fe ×2 at 0.6015 0.2416 0.9022
Fe ×2 at 0.0164 0.2340 0.5050
O ×2 at 0.3913 0.5536 0.4132
O ×2 at 0.1754 0.5340 0.6123
O ×2 at 0.5815 0.5774 0.2303
O ×2 at 0.9743 0.5580 0.8290
O ×2 at 0.2049 0.0503 0.4780
O ×2 at 0.0252 0.0587 0.6728
O ×2 at 0.8130 0.0343 0.8881
O ×2 at 0.6182 0.0626 0.0721
F ×2 at 0.7955 0.5538 0.0279
F ×2 at 0.4120 0.0684 0.2728
Volume 150.9 Å³ per formula unit, formation energy -2254 kJ/mol